# Relaxed crystal structures (computed, from a machine-learned potential, ±3 kJ/mol per atom)

LiRhRuO4
Space group Imm2 (No. 44), 28 atoms in the conventional cell
Cell: a = 5.583 Å, b = 6.111 Å, c = 8.660 Å
Li ×2 at 0.5000 0.0000 0.1326; neighbours 4 O at 1.95–2.07 Å
Li ×2 at 0.5000 0.5000 0.8819; neighbours 4 O at 1.91–1.99 Å
Ru ×4 at 0.7753 0.5000 0.2499; neighbours 6 O at 1.98–2.03 Å, 1 Ru at 2.51 Å
Rh ×4 at 0.0000 0.2448 0.9975; neighbours 6 O at 2.02–2.05 Å
O ×4 at 0.0000 0.7504 0.2341; neighbours 2 Ru at 1.98 Å, 1 Li at 1.99 Å, 1 Rh at 2.05 Å
O ×4 at 0.2315 0.5000 0.0178; neighbours 1 Li at 1.91 Å, 1 Ru at 2.01 Å, 2 Rh at 2.03 Å
O ×4 at 0.0000 0.7847 0.7626; neighbours 2 Ru at 2.03 Å, 1 Rh at 2.04 Å, 1 Li at 2.07 Å
O ×4 at 0.7578 0.0000 0.9809; neighbours 1 Li at 1.95 Å, 1 Ru at 2.01 Å, 2 Rh at 2.02 Å
Volume 73.9 Å³ per formula unit, formation energy -839 kJ/mol

TcN2Cl6
Space group Fm-3m (No. 225), 36 atoms in the conventional cell
Cell: a = 9.408 Å
Tc ×4 at 0.5000 0.0000 0.5000; neighbours 6 Cl at 2.27 Å
N ×8 at 0.7500 0.7500 0.2500
Cl ×24 at 0.7416 0.5000 0.0000; neighbours 1 Tc at 2.27 Å
Volume 208.2 Å³ per formula unit, formation energy 658 kJ/mol

Cu11Sb4S13
Space group P1 (No. 1), 28 atoms in the conventional cell
Cell: a = 8.704 Å, b = 8.759 Å, c = 8.807 Å, α = 109.80 °, β = 107.44 °, γ = 109.18 °
Cu ×1 at 0.7924 0.7385 0.9813; neighbours 3 S at 2.26 Å, 1 Sb at 2.85 Å
Cu ×1 at 0.8306 0.9773 0.7348; neighbours 3 S at 2.27–2.30 Å, 1 Sb at 2.66 Å
Cu ×1 at 0.3064 0.7479 0.3020; neighbours 5 S at 2.34–2.49 Å, 1 Sb at 2.89 Å
Cu ×1 at 0.9736 0.7530 0.7917; neighbours 3 S at 2.27–2.28 Å
Cu ×1 at 0.2496 0.5040 0.7581; neighbours 4 S at 2.29–2.32 Å
Cu ×1 at 0.7484 0.5018 0.2481; neighbours 4 S at 2.29–2.32 Å
Cu ×1 at 0.2512 0.0937 0.2525; neighbours 3 S at 2.27–2.32 Å, 1 Sb at 2.67 Å
Cu ×1 at 0.4824 0.2135 0.7393; neighbours 4 S at 2.27–2.32 Å
Cu ×1 at 0.7355 0.2247 0.4857; neighbours 4 S at 2.27–2.31 Å
Cu ×1 at 0.2295 0.2371 0.0246; neighbours 3 S at 2.27–2.31 Å
Cu ×1 at 0.0400 0.2568 0.2477; neighbours 3 S at 2.24–2.30 Å
Sb ×1 at 0.5157 0.9619 0.9840; neighbours 3 S at 2.40–2.47 Å
Sb ×1 at 0.4604 0.4588 0.4675; neighbours 3 S at 2.37–2.43 Å, 1 Cu at 2.67 Å
Sb ×1 at 0.9666 0.5135 0.9675; neighbours 3 S at 2.40–2.45 Å, 2 Cu at 2.85–2.89 Å
Sb ×1 at 0.9776 0.9687 0.5098; neighbours 3 S at 2.38–2.45 Å, 1 Cu at 2.66 Å
S ×1 at 0.2116 0.7446 0.7407; neighbours 2 Cu at 2.27–2.29 Å, 1 Sb at 2.40 Å
S ×1 at 0.7298 0.7440 0.2142; neighbours 2 Cu at 2.26–2.29 Å, 1 Sb at 2.38 Å
S ×1 at 0.5259 0.7684 0.5504; neighbours 2 Cu at 2.29–2.34 Å, 1 Sb at 2.37 Å
S ×1 at 0.9906 0.0027 0.0067; neighbours 6 Cu at 2.27–2.31 Å
S ×1 at 0.5123 0.4930 0.7670; neighbours 3 Cu at 2.28–2.30 Å, 1 Sb at 2.43 Å
S ×1 at 0.7643 0.5020 0.5129; neighbours 3 Cu at 2.28–2.29 Å, 1 Sb at 2.43 Å
S ×1 at 0.0189 0.5073 0.2541; neighbours 3 Cu at 2.24–2.49 Å, 1 Sb at 2.45 Å
S ×1 at 0.2538 0.5018 0.0207; neighbours 3 Cu at 2.27–2.46 Å, 1 Sb at 2.44 Å
S ×1 at 0.2449 0.9893 0.4616; neighbours 3 Cu at 2.27–2.43 Å, 1 Sb at 2.45 Å
S ×1 at 0.4605 0.9901 0.2493; neighbours 3 Cu at 2.27–2.38 Å, 1 Sb at 2.47 Å
S ×1 at 0.0073 0.2476 0.4900; neighbours 3 Cu at 2.26–2.32 Å, 1 Sb at 2.44 Å
S ×1 at 0.4858 0.2386 0.0080; neighbours 3 Cu at 2.27–2.31 Å, 1 Sb at 2.47 Å
S ×1 at 0.7442 0.1993 0.7401; neighbours 3 Cu at 2.30–2.32 Å, 1 Sb at 2.40 Å
Volume 529.0 Å³ per formula unit, formation energy -729 kJ/mol